Relaxed crystal structure (computed, from a machine-learned potential, ±0.04 eV per atom)

NaTh2F9
Space group I-42m (No. 121), 48 atoms in the conventional cell
Cell: a = 8.724 Å, c = 8.553 Å
Na ×4 at 0.5000 0.0000 0.0000
Th ×8 at 0.1858 0.1858 0.1943
F ×8 at 0.2118 0.2118 0.4548
F ×16 at 0.1972 0.4528 0.1979
F ×8 at 0.7597 0.0000 0.0000
F ×4 at 0.5000 0.5000 0.2773
Volume 162.7 Å³ per formula unit, formation energy -50.28 eV per formula unit

* * *

Relaxed crystal structures

### NaTh3F13
Space group P6_3/mmc (No. 194), 68 atoms in the conventional cell
Cell: a = 8.262 Å, c = 16.675 Å
Na ×4 at 0.6667 0.3333 0.8695; neighbours 4 F at 1.99–2.54 Å
Th ×12 at 0.1665 0.8335 0.8866; neighbours 9 F at 2.30–2.58 Å
F ×12 at 0.3123 0.1562 0.8606; neighbours 2 Th at 2.35 Å, 1 Na at 2.54 Å
F ×12 at 0.0766 0.5383 0.8399; neighbours 2 Th at 2.30 Å
F ×12 at 0.3283 0.0000 0.0000; neighbours 2 Th at 2.33 Å
F ×6 at 0.1385 0.8615 0.7500; neighbours 2 Th at 2.31 Å
F ×4 at 0.0000 0.0000 0.9231; neighbours 3 Th at 2.46 Å
F ×4 at 0.3333 0.6667 0.9450; neighbours 3 Th at 2.58 Å
F ×2 at 0.6667 0.3333 0.7500; neighbours 2 Na at 1.99 Å
Volume 246.4 Å³ per formula unit, formation energy -71.24 eV per formula unit

### Na2ThF6
Space group C2/c (No. 15), 36 atoms in the conventional cell
Cell: a = 6.767 Å, b = 11.577 Å, c = 6.852 Å, β = 108.93 °
Na ×4 at 0.0000 0.0791 0.7500; neighbours 8 F at 2.37–2.54 Å
Na ×4 at 0.0000 0.7602 0.7500; neighbours 8 F at 2.39–2.48 Å
Th ×4 at 0.0000 0.4056 0.7500; neighbours 8 F at 2.24–2.42 Å
F ×8 at 0.8965 0.5799 0.8855; neighbours 2 Th at 2.37–2.42 Å, 2 Na at 2.48–2.54 Å
F ×8 at 0.8509 0.9206 0.8707; neighbours 1 Th at 2.25 Å, 3 Na at 2.37–2.46 Å
F ×8 at 0.8803 0.2503 0.8722; neighbours 1 Th at 2.24 Å, 3 Na at 2.39–2.45 Å
Volume 126.9 Å³ per formula unit, formation energy -34.12 eV per formula unit

### Na3ZnTh6F29
Space group C2 (No. 5), 156 atoms in the conventional cell
Cell: a = 17.483 Å, b = 9.876 Å, c = 13.079 Å, β = 90.55 °
Na ×4 at 0.9938 0.0120 0.7297; neighbours 10 F at 2.35–2.91 Å
Na ×4 at 0.6632 0.0039 0.4114; neighbours 6 F at 2.28–2.37 Å
Na ×4 at 0.6639 0.9898 0.9079; neighbours 6 F at 2.20–2.42 Å
Th ×4 at 0.7073 0.3648 0.8518; neighbours 9 F at 2.28–3.26 Å
Th ×4 at 0.9643 0.3615 0.8501; neighbours 9 F at 2.29–2.42 Å
Th ×4 at 0.8376 0.7620 0.8564; neighbours 9 F at 2.31–2.41 Å
Th ×4 at 0.6986 0.6218 0.3558; neighbours 9 F at 2.27–2.48 Å
Th ×4 at 0.8372 0.2352 0.3503; neighbours 9 F at 2.27–2.46 Å
Th ×4 at 0.9607 0.6440 0.3503; neighbours 9 F at 2.25–2.45 Å
Zn ×2 at 0.5000 0.5065 0.0000; neighbours 4 F at 1.88 Å
Zn ×2 at 0.0000 0.0034 0.5000; neighbours 6 F at 1.99 Å
F ×4 at 0.5656 0.8594 0.9694; neighbours 1 Na at 2.30 Å, 2 Th at 2.35–2.42 Å
F ×4 at 0.7747 0.9114 0.9720; neighbours 1 Na at 2.24 Å, 2 Th at 2.37–2.39 Å
F ×4 at 0.6678 0.1990 0.9662; neighbours 1 Na at 2.20 Å, 2 Th at 2.33–2.41 Å
F ×4 at 0.7195 0.5815 0.5362; neighbours 1 Na at 2.29 Å, 2 Th at 2.35–2.42 Å
F ×4 at 0.8444 0.2867 0.5304; neighbours 1 Na at 2.28 Å, 2 Th at 2.34–2.41 Å
F ×4 at 0.9355 0.6351 0.5344; neighbours 1 Na at 2.28 Å, 2 Th at 2.35–2.45 Å
F ×4 at 0.5583 0.0291 0.8078; neighbours 1 Na at 2.29 Å, 2 Th at 2.38–2.40 Å
F ×4 at 0.7104 0.8246 0.8051; neighbours 1 Na at 2.27 Å, 2 Th at 2.36–2.40 Å
F ×4 at 0.7339 0.1416 0.7980; neighbours 2 Th at 2.35 Å, 1 Na at 2.42 Å
F ×4 at 0.5640 0.7638 0.7654; neighbours 2 Th at 2.29–2.32 Å, 1 Na at 2.81 Å
F ×4 at 0.8489 0.9675 0.7730; neighbours 2 Th at 2.31–2.41 Å, 1 Na at 2.64 Å
F ×4 at 0.5956 0.2886 0.7803; neighbours 2 Th at 2.28–2.43 Å, 1 Na at 2.91 Å
F ×4 at 0.5367 0.3613 0.5978; neighbours 1 Zn at 2.00 Å, 1 Th at 2.25 Å, 1 Na at 2.40 Å
F ×4 at 0.5543 0.6311 0.5938; neighbours 1 Zn at 1.99 Å, 1 Th at 2.27 Å, 1 Na at 2.39 Å
F ×4 at 0.9082 0.0143 0.5899; neighbours 1 Zn at 2.00 Å, 1 Th at 2.27 Å, 1 Na at 2.35 Å
F ×4 at 0.5902 0.9325 0.6152; neighbours 2 Th at 2.32–2.37 Å
F ×4 at 0.7452 0.9142 0.6164; neighbours 2 Th at 2.30–2.32 Å
F ×4 at 0.6704 0.1659 0.6149; neighbours 2 Th at 2.35 Å
F ×4 at 0.7588 0.5766 0.8821; neighbours 2 Th at 2.31 Å
F ×4 at 0.8342 0.3267 0.8853; neighbours 2 Th at 2.29–2.35 Å
F ×4 at 0.9139 0.5715 0.8920; neighbours 2 Th at 2.32–2.35 Å
F ×4 at 0.7705 0.3552 0.6990; neighbours 2 Th at 2.29–2.48 Å, 1 Na at 2.37 Å
F ×4 at 0.9417 0.4813 0.6982; neighbours 1 Na at 2.33 Å, 2 Th at 2.34–2.43 Å
F ×4 at 0.7942 0.6717 0.6995; neighbours 1 Na at 2.33 Å, 2 Th at 2.36–2.46 Å
F ×4 at 0.6480 0.5362 0.7532; neighbours 2 Th at 2.36–2.40 Å, 1 Na at 2.72 Å
F ×4 at 0.9079 0.2163 0.7291; neighbours 2 Th at 2.35 Å, 1 Na at 2.52 Å
F ×4 at 0.9458 0.7599 0.7516; neighbours 2 Th at 2.35–2.41 Å, 1 Na at 2.64 Å
F ×4 at 0.9839 0.1255 0.8898; neighbours 1 Zn at 1.88 Å, 1 Na at 2.38 Å, 1 Th at 2.41 Å
F ×4 at 0.9210 0.8837 0.9693; neighbours 1 Zn at 1.88 Å, 2 Th at 2.39–3.26 Å
Volume 564.5 Å³ per formula unit, formation energy -158.30 eV per formula unit